# RInBr3 in Fm-3m (No. 225): R = K, Rb and Cs (computed, ±0.03 eV/atom)

compound,a (Å),volume per formula unit (Å³),energy of formation (eV/atom)
KInBr3,11.314,181.1,-1.267
RbInBr3,11.334,182.0,-1.326
CsInBr3,11.379,184.2,-1.403

---

# MInCl3 in Fm-3m (No. 225): M = K, Rb and Cs (±3 kJ/mol per atom)

compound,a (Å),formation energy (kJ/mol)
KInCl3,10.823,-764
RbInCl3,10.842,-792
CsInCl3,10.900,-828

---

# ZInF3 in Fm-3m (No. 225): Z = K, Rb and Cs (±0.03 eV per atom)

compound  a (Å)  formation energy from the elements (eV per formula unit)
KInF3     9.152  -12.99
RbInF3    9.211  -13.22
CsInF3    9.334  -13.49

---

# XInI3 in Fm-3m (No. 225): X = K, Rb and Cs (±3 kJ/mol per atom)

compound	a (Å)	X–I distance (Å)	formation energy (kJ/mol)
KInI3	12.045	4.26	-445
RbInI3	12.059	4.27	-473
CsInI3	12.096	4.28	-511